# Relaxed crystal structure (calculated, machine-learned potential, ±5 kJ/mol per atom)

MgAg2Zn
Space group P4/mmm (No. 123), 4 atoms in the conventional cell
Cell: a = 3.227 Å, c = 6.339 Å
Mg ×1 at 0.0000 0.0000 0.0000
Zn ×1 at 0.0000 0.0000 0.5000
Ag ×2 at 0.5000 0.5000 0.7384
Volume 66.0 Å³ per formula unit, formation energy -55 kJ/mol